Lowest-energy products of mixtures of solids, 0 K (computed)

Ho2Se3 + Mg → 2 HoSe + MgSe   -37 ± 20 kJ/mol
H2S + Bi: no products of lower energy found
YI3 + Th: no products of lower energy found
2 AgI + Mg → 2 Ag + MgI2   -243 ± 10 kJ/mol
3 MnS + 2 Pu → 3 Mn + Pu2S3   -393 ± 70 kJ/mol
Lu2Te3 + EuTe: no products of lower energy found

GeI4 + PI3: no products of lower energy found
CrCl3 + Ir: no products of lower energy found
HfS2 + FeS: no products of lower energy found
Np2S5 + Li2S: no products of lower energy found

PbCl2 + Mg -> Pb + MgCl2   −2.95 ± 0.08 eV
3 GeO2 + 4 Tb -> 3 Ge + 2 Tb2O3   −20.51 ± 0.3 eV
2 AgF + Fe -> 2 Ag + FeF2   −3.17 ± 0.1 eV
BeCl2 + Sn: no products of lower energy found
Li2S + Gd: no products of lower energy found
YN + PrN: no products of lower energy found
9 RuF4 + 6 U -> 5 Ru + 4 RuF3 + 6 UF4   −71.74 ± 0.8 eV
CF4 + Pu -> C + PuF4   −9.01 ± 0.12 eV